Relaxed crystal structures (computed, ±0.05 eV per atom)

### Sr4MgNiRe2O12
Space group P-1 (No. 2), 20 atoms in the conventional cell
Cell: a = 5.519 Å, b = 5.606 Å, c = 9.740 Å, α = 75.53 °, β = 74.92 °, γ = 60.69 °
Sr ×2; neighbours 11 O at 2.59–3.35 Å
Sr ×2; neighbours 11 O at 2.46–3.17 Å
Mg ×1; neighbours 6 O at 2.02 Å
Re ×2; neighbours 6 O at 1.83–2.04 Å
Ni ×1; neighbours 6 O at 2.01–2.07 Å
O ×2; neighbours 1 Mg at 2.03 Å, 1 Re at 2.04 Å, 4 Sr at 2.59–2.93 Å
O ×2; neighbours 1 Re at 2.00 Å, 1 Mg at 2.02 Å, 4 Sr at 2.64–3.02 Å
O ×2; neighbours 1 Re at 1.90 Å, 1 Mg at 2.03 Å, 4 Sr at 2.46–3.18 Å
O ×2; neighbours 1 Re at 1.88 Å, 1 Ni at 2.07 Å, 3 Sr at 2.65–2.86 Å
O ×2; neighbours 1 Re at 1.89 Å, 1 Ni at 2.04 Å, 4 Sr at 2.51–3.35 Å
O ×2; neighbours 1 Re at 1.83 Å, 1 Ni at 2.01 Å, 3 Sr at 2.60–2.90 Å
Volume 251.0 Å³ per formula unit, formation energy -48.51 eV per formula unit

---

### SmYZn2
Space group Fm-3m (No. 225), 16 atoms in the conventional cell
Cell: a = 7.169 Å
Sm ×4; neighbours 8 Zn at 3.10 Å, 6 Y at 3.58 Å
Y ×4; neighbours 8 Zn at 3.10 Å, 6 Sm at 3.58 Å
Zn ×8; neighbours 4 Y at 3.10 Å, 4 Sm at 3.10 Å
Volume 92.1 Å³ per formula unit, formation energy -1.39 eV per formula unit
Same arrangement of atoms: TbYHg2, CaTmZn2, MgHoHg2, Li2InBi

---

### Na5Sc3SnSi3S3O24
Space group P1 (No. 1), 117 atoms in the conventional cell
Cell: a = 8.884 Å, b = 8.886 Å, c = 22.334 Å, α = 90.25 °, β = 90.42 °, γ = 119.97 °
Na: neighbours 4 to 9 O at 2.25–3.04 Å
Sc: neighbours 6 O at 1.89–2.33 Å
Si: neighbours 4 O at 1.58–1.66 Å
Sn: neighbours 6 O at 1.93–2.23 Å
S: neighbours 4 O at 1.45–1.50 Å
O: neighbours 0 to 1 S at 1.45–1.50 Å, 0 to 1 Sc at 1.89–2.33 Å, 0 to 1 Si at 1.58–1.66 Å, 0 to 3 Na at 2.25–3.04 Å, 0 to 1 Sn at 1.93–2.23 Å
Volume 509.1 Å³ per formula unit, formation energy -100.75 eV per formula unit